Crystal structures (computed, ±0.05 eV per atom)

### PrGe
Space group Cmcm (No. 63), 8 atoms in the conventional cell
Cell: a = 4.440 Å, b = 11.030 Å, c = 4.050 Å
Pr ×4 at 0.0000 0.3609 0.7500; neighbours 7 Ge at 3.08–3.27 Å, 10 Pr at 3.68–4.44 Å
Ge ×4 at 0.0000 0.0790 0.7500; neighbours 2 Ge at 2.67 Å, 7 Pr at 3.08–3.27 Å
Volume 49.6 Å³ per formula unit, formation energy −1.93 eV per formula unit

### FeOF
Space group P2_1 (No. 4), 24 atoms in the conventional cell
Cell: a = 4.625 Å, b = 4.640 Å, c = 12.044 Å, β = 90.04 °
Fe ×2 at 0.2041 0.5064 0.6883; neighbours 3 O at 1.88 Å, 3 F at 2.09–2.11 Å
Fe ×2 at 0.2869 0.4589 0.9375; neighbours 3 O at 1.86–1.93 Å, 3 F at 2.04–2.14 Å
Fe ×2 at 0.2197 0.5246 0.1868; neighbours 3 O at 1.87–1.92 Å, 3 F at 2.04–2.12 Å
Fe ×2 at 0.2093 0.4989 0.4373; neighbours 3 O at 1.89 Å, 3 F at 2.08–2.11 Å
O ×2 at 0.0649 0.3098 0.8151; neighbours 3 Fe at 1.87–1.93 Å
O ×2 at 0.0570 0.3161 0.3099; neighbours 3 Fe at 1.88–1.92 Å
O ×2 at 0.0526 0.3131 0.5629; neighbours 3 Fe at 1.89 Å
O ×2 at 0.5657 0.1708 0.9376; neighbours 3 Fe at 1.86–1.92 Å
F ×2 at 0.0413 0.2851 0.0621; neighbours 3 Fe at 2.04–2.14 Å
F ×2 at 0.5394 0.1961 0.1886; neighbours 3 Fe at 2.04–2.12 Å
F ×2 at 0.5522 0.2094 0.4371; neighbours 3 Fe at 2.08–2.11 Å
F ×2 at 0.5511 0.2110 0.6866; neighbours 3 Fe at 2.05–2.11 Å
Volume 32.3 Å³ per formula unit, formation energy −6.27 eV per formula unit

### LaOsSi3
Space group I4mm (No. 107), 10 atoms in the conventional cell
Cell: a = 4.264 Å, c = 9.962 Å
La ×2 at 0.0000 0.0000 0.0017; neighbours 12 Si at 3.12–3.37 Å, 5 Os at 3.40–3.42 Å, 4 La at 4.26 Å
Si ×2 at 0.5000 0.5000 0.0805; neighbours 1 Os at 2.35 Å, 4 Si at 2.66 Å, 4 La at 3.12 Å
Si ×4 at 0.0000 0.5000 0.2396; neighbours 2 Os at 2.37 Å, 2 Si at 2.66 Å, 4 La at 3.19–3.37 Å
Os ×2 at 0.0000 0.0000 0.3446; neighbours 5 Si at 2.35–2.37 Å, 5 La at 3.40–3.42 Å
Volume 90.5 Å³ per formula unit, formation energy −3.09 eV per formula unit
Same arrangement of atoms: CeCoGe3, SmCoGe3, LaRuSi3, SmOsSi3

### Nb8N5
Space group Cmmm (No. 65), 26 atoms in the conventional cell
Cell: a = 6.117 Å, b = 8.697 Å, c = 6.116 Å
Nb ×8 at 0.2449 0.0000 0.2497; neighbours 3 N at 2.17 Å
Nb ×4 at 0.5000 0.7512 0.0000; neighbours 4 N at 2.15 Å
Nb ×4 at 0.5000 0.2511 0.5000; neighbours 5 N at 2.17 Å
N ×2 at 0.5000 0.0000 0.5000; neighbours 6 Nb at 2.18 Å
N ×8 at 0.7500 0.2500 0.2481; neighbours 6 Nb at 2.15–2.17 Å
Volume 162.7 Å³ per formula unit, formation energy −12.71 eV per formula unit

### TlN
Space group I4mm (No. 107), 4 atoms in the conventional cell
Cell: a = 3.266 Å, c = 5.648 Å
Tl ×2 at 0.5000 0.5000 0.8012; neighbours 5 N at 2.24–2.38 Å
N ×2 at 0.0000 0.0000 0.6982; neighbours 5 Tl at 2.24–2.38 Å
Volume 30.1 Å³ per formula unit, formation energy 2.21 eV per formula unit

### KLaTa2O7
Space group Amm2 (No. 38), 22 atoms in the conventional cell
Cell: a = 3.874 Å, b = 3.884 Å, c = 21.963 Å
K ×2 at 0.5000 0.0000 0.2331; neighbours 6 O at 2.67–2.95 Å
La ×2 at 0.5000 0.5000 0.4992; neighbours 12 O at 2.64–2.74 Å
Ta ×2 at 0.0000 0.0000 0.3970; neighbours 6 O at 1.77–2.28 Å
Ta ×2 at 0.0000 0.5000 0.1020; neighbours 6 O at 1.79–2.22 Å
O ×2 at 0.5000 0.0000 0.4175; neighbours 2 Ta at 1.99 Å, 2 La at 2.64 Å
O ×2 at 0.5000 0.5000 0.0838; neighbours 2 Ta at 1.98 Å, 2 La at 2.69 Å
O ×2 at 0.0000 0.0000 0.3164; neighbours 1 Ta at 1.77 Å, 2 K at 2.67 Å
O ×2 at 0.0000 0.5000 0.1837; neighbours 1 Ta at 1.79 Å, 4 K at 2.95 Å
O ×2 at 0.0000 0.0000 0.0839; neighbours 2 Ta at 1.98 Å, 2 La at 2.69 Å
O ×2 at 0.0000 0.5000 0.4178; neighbours 2 Ta at 1.99 Å, 2 La at 2.64 Å
O ×2 at 0.0000 0.5000 0.0009; neighbours 2 Ta at 2.22–2.28 Å, 4 La at 2.74 Å
Volume 165.2 Å³ per formula unit, formation energy −35.37 eV per formula unit